Relaxed crystal structures (calculated, from a machine-learned potential, ±0.05 eV per atom)

Li32Mn11Cr5O48
Space group C2 (No. 5), 192 atoms in the conventional cell
Cell: a = 4.919 Å, b = 8.479 Å, c = 37.641 Å, β = 92.06 °
Li ×4 at 0.3068 0.2222 0.9375; neighbours 6 O at 2.02–2.18 Å
Li ×4 at 0.0660 0.0577 0.6871; neighbours 6 O at 1.98–2.17 Å
Li ×4 at 0.1237 0.0686 0.8749; neighbours 6 O at 2.01–2.09 Å
Li ×4 at 0.1888 0.0654 0.0624; neighbours 6 O at 2.00–2.15 Å
Li ×4 at 0.2587 0.0611 0.2502; neighbours 6 O at 2.01–2.11 Å
Li ×4 at 0.3120 0.0593 0.4375; neighbours 6 O at 2.00–2.15 Å
Li ×4 at 0.3771 0.0614 0.6249; neighbours 6 O at 2.04–2.06 Å
Li ×4 at 0.4264 0.4015 0.8121; neighbours 6 O at 2.00–2.20 Å
Li ×4 at 0.4411 0.0647 0.8123; neighbours 6 O at 1.99–2.16 Å
Li ×4 at 0.1837 0.9025 0.5624; neighbours 6 O at 2.03–2.18 Å
Li ×2 at 0.5000 0.0632 0.0000; neighbours 6 O at 2.04–2.06 Å
Li ×4 at 0.3199 0.9026 0.9379; neighbours 6 O at 2.01–2.19 Å
Li ×4 at 0.4367 0.9038 0.3129; neighbours 6 O at 2.03–2.16 Å
Li ×4 at 0.4404 0.2223 0.3127; neighbours 6 O at 2.03–2.18 Å
Li ×4 at 0.3032 0.7221 0.4372; neighbours 6 O at 2.01–2.19 Å
Li ×4 at 0.4374 0.7254 0.8125; neighbours 6 O at 2.01–2.16 Å
Li ×2 at 0.5000 0.5566 0.5000; neighbours 6 O at 2.02–2.08 Å
Mn ×2 at 0.5000 0.3957 0.0000; neighbours 6 O at 1.89 Å
Mn ×4 at 0.1231 0.8942 0.3751; neighbours 6 O at 1.89–1.91 Å
Mn ×4 at 0.2485 0.8960 0.7500; neighbours 6 O at 1.89–1.91 Å
Mn ×4 at 0.3763 0.8970 0.1250; neighbours 6 O at 1.88–1.91 Å
Mn ×2 at 0.5000 0.2282 0.5000; neighbours 6 O at 1.88–1.91 Å
Mn ×4 at 0.3771 0.7286 0.6249; neighbours 6 O at 1.89 Å
Mn ×2 at 0.5000 0.7301 0.0000; neighbours 6 O at 1.90 Å
Cr ×4 at 0.2414 0.2285 0.7496; neighbours 6 O at 1.85–1.95 Å
Cr ×4 at 0.3764 0.2362 0.1249; neighbours 6 O at 1.85–1.95 Å
Cr ×2 at 0.5000 0.8890 0.5000; neighbours 6 O at 1.85–1.95 Å
O ×4 at 0.3294 0.2415 0.0280; neighbours 2 Mn at 1.89 Å, 4 Li at 2.03–2.18 Å
O ×4 at 0.2862 0.2437 0.8464; neighbours 1 Mn at 1.88 Å, 1 Cr at 1.95 Å, 4 Li at 2.00–2.15 Å
O ×4 at 0.1339 0.0629 0.9715; neighbours 2 Mn at 1.91 Å, 4 Li at 2.00–2.09 Å
O ×4 at 0.2568 0.0615 0.3466; neighbours 2 Mn at 1.91 Å, 4 Li at 2.00–2.09 Å
O ×4 at 0.1177 0.0651 0.7783; neighbours 1 Cr at 1.87 Å, 1 Mn at 1.91 Å, 4 Li at 2.00–2.12 Å
O ×4 at 0.2425 0.0640 0.1534; neighbours 1 Mn at 1.91 Å, 1 Cr at 1.94 Å, 4 Li at 1.99–2.10 Å
O ×4 at 0.3667 0.0613 0.5284; neighbours 1 Mn at 1.90 Å, 1 Cr at 1.94 Å, 4 Li at 2.00–2.08 Å
O ×4 at 0.3849 0.0585 0.7207; neighbours 1 Mn at 1.90 Å, 1 Cr at 1.95 Å, 4 Li at 1.98–2.08 Å
O ×4 at 0.5097 0.0638 0.0965; neighbours 1 Mn at 1.90 Å, 1 Cr at 1.94 Å, 4 Li at 2.00–2.08 Å
O ×4 at 0.4545 0.3832 0.9030; neighbours 1 Cr at 1.85 Å, 1 Mn at 1.91 Å, 4 Li at 2.03–2.19 Å
O ×4 at 0.5801 0.3840 0.2781; neighbours 1 Mn at 1.90 Å, 1 Cr at 1.91 Å, 4 Li at 2.03–2.16 Å
O ×4 at 0.2063 0.8828 0.6529; neighbours 2 Mn at 1.89 Å, 4 Li at 2.03–2.15 Å
O ×4 at 0.1624 0.8815 0.4714; neighbours 1 Mn at 1.88 Å, 1 Cr at 1.95 Å, 4 Li at 2.01–2.12 Å
O ×4 at 0.4522 0.2397 0.4030; neighbours 2 Mn at 1.90 Å, 4 Li at 2.03–2.14 Å
O ×4 at 0.4216 0.2420 0.2221; neighbours 1 Mn at 1.89 Å, 1 Cr at 1.94 Å, 4 Li at 2.03–2.16 Å
O ×4 at 0.3292 0.8846 0.0280; neighbours 2 Mn at 1.90 Å, 4 Li at 2.02–2.14 Å
O ×4 at 0.4523 0.8829 0.4031; neighbours 2 Mn at 1.89 Å, 4 Li at 2.03–2.18 Å
O ×4 at 0.2923 0.8837 0.8471; neighbours 1 Cr at 1.85 Å, 1 Mn at 1.91 Å, 4 Li at 2.02–2.20 Å
O ×4 at 0.4275 0.8882 0.2216; neighbours 1 Mn at 1.89 Å, 1 Cr at 1.94 Å, 4 Li at 2.01–2.12 Å
O ×4 at 0.3310 0.7417 0.5280; neighbours 1 Cr at 1.85 Å, 1 Mn at 1.91 Å, 4 Li at 2.03–2.19 Å
O ×4 at 0.2938 0.7402 0.3470; neighbours 2 Mn at 1.89 Å, 4 Li at 2.03–2.14 Å
O ×4 at 0.4612 0.7436 0.9036; neighbours 1 Mn at 1.88 Å, 1 Cr at 1.95 Å, 4 Li at 2.01–2.13 Å
O ×4 at 0.5769 0.7413 0.2780; neighbours 1 Cr at 1.85 Å, 1 Mn at 1.91 Å, 4 Li at 2.04–2.18 Å
O ×4 at 0.5111 0.5615 0.5965; neighbours 2 Mn at 1.91 Å, 4 Li at 2.00–2.09 Å
Volume 784.4 Å³ per formula unit, formation energy -212.82 eV per formula unit

Rh4Al13
Space group C2/m (No. 12), 102 atoms in the conventional cell
Cell: a = 15.529 Å, b = 8.355 Å, c = 12.695 Å, β = 107.93 °
Al ×4 at 0.9324 0.0000 0.8249; neighbours 3 Rh at 2.56–2.67 Å, 7 Al at 2.66–3.00 Å
Al ×4 at 0.6668 0.0000 0.7042; neighbours 2 Rh at 2.36 Å, 2 Al at 2.93 Å
Al ×4 at 0.7597 0.0000 0.4905; neighbours 2 Rh at 2.43–2.47 Å, 7 Al at 2.79–2.95 Å
Al ×4 at 0.9224 0.0000 0.4174; neighbours 4 Rh at 2.55–2.68 Å, 7 Al at 2.56–2.95 Å
Al ×4 at 0.7542 0.0000 0.0152; neighbours 2 Rh at 2.39 Å, 9 Al at 2.77–3.00 Å
Al ×4 at 0.5211 0.0000 0.1704; neighbours 3 Rh at 2.52–2.58 Å, 7 Al at 2.70–2.95 Å
Al ×2 at 0.0000 0.5000 0.5000; neighbours 2 Rh at 2.57 Å, 8 Al at 2.79–2.92 Å
Al ×4 at 0.7036 0.0000 0.2323; neighbours 4 Rh at 2.54–2.74 Å, 5 Al at 2.70–2.73 Å
Al ×4 at 0.9077 0.0000 0.2111; neighbours 4 Rh at 2.48–2.92 Å, 7 Al at 2.56–2.87 Å
Al ×8 at 0.8159 0.2229 0.8864; neighbours 3 Rh at 2.55–2.73 Å, 8 Al at 2.73–2.99 Å
Al ×8 at 0.6288 0.2165 0.8899; neighbours 3 Rh at 2.54–2.79 Å, 8 Al at 2.67–3.00 Å
Al ×8 at 0.8220 0.2231 0.6696; neighbours 3 Rh at 2.57–2.73 Å, 7 Al at 2.70–2.93 Å
Al ×8 at 0.5076 0.2312 0.6753; neighbours 3 Rh at 2.53–2.63 Å, 7 Al at 2.77–2.92 Å
Al ×8 at 0.6363 0.2251 0.5188; neighbours 3 Rh at 2.49–2.83 Å, 8 Al at 2.69–2.93 Å
Al ×4 at 0.5000 0.7505 0.0000; neighbours 4 Rh at 2.57 Å, 8 Al at 2.78–3.00 Å
Rh ×4 at 0.9172 0.0000 0.6162; neighbours 11 Al at 2.47–2.92 Å
Rh ×4 at 0.6027 0.0000 0.3751; neighbours 10 Al at 2.43–2.74 Å
Rh ×4 at 0.9083 0.0000 0.0158; neighbours 10 Al at 2.39–2.79 Å, 1 Rh at 3.00 Å
Rh ×4 at 0.6018 0.0000 0.0207; neighbours 10 Al at 2.39–2.73 Å, 1 Rh at 3.04 Å
Rh ×8 at 0.6772 0.2808 0.7211; neighbours 9 Al at 2.36–2.68 Å
Volume 261.2 Å³ per formula unit, formation energy -10.73 eV per formula unit